## Relaxed crystal structures (calculated, ±3 kJ/mol per atom)

MgFeF6
Space group P-1 (No. 2), 8 atoms in the conventional cell
Cell: a = 4.912 Å, b = 4.962 Å, c = 5.203 Å, α = 63.27 °, β = 62.17 °, γ = 61.42 °
Mg ×1 at 0.5000 0.5000 0.5000
Fe ×1 at 0.0000 0.0000 0.0000
F ×2 at 0.1112 0.7654 0.7677
F ×2 at 0.7540 0.3608 0.7516
F ×2 at 0.6489 0.8840 0.2371
Volume 94.2 Å³ per formula unit, formation energy -2044 kJ/mol

MgFeF4
Space group I-4 (No. 82), 24 atoms in the conventional cell
Cell: a = 4.941 Å, c = 10.846 Å
Mg ×4 at 0.0000 0.0000 0.7842
Fe ×4 at 0.0000 0.5000 0.9662
F ×8 at 0.7481 0.6946 0.8265
F ×8 at 0.3176 0.2702 0.5826
Volume 66.2 Å³ per formula unit, formation energy -1807 kJ/mol

MgFeF5
Space group P2_1/c (No. 14), 28 atoms in the conventional cell
Cell: a = 5.033 Å, b = 9.542 Å, c = 7.382 Å, β = 109.13 °
Mg ×4 at 0.5204 0.0130 0.2217
Fe ×4 at 0.1040 0.7610 0.3762
F ×4 at 0.4059 0.8863 0.3890
F ×4 at 0.3572 0.6079 0.4897
F ×4 at 0.1369 0.4079 0.2285
F ×4 at 0.2075 0.1409 0.1609
F ×4 at 0.1678 0.6804 0.1433
Volume 83.7 Å³ per formula unit, formation energy -2085 kJ/mol

MgFe6O6F6
Space group Pm (No. 6), 19 atoms in the conventional cell
Cell: a = 5.048 Å, b = 3.025 Å, c = 13.960 Å, β = 96.75 °
Mg ×1 at 0.3714 0.5000 0.6561
Fe ×1 at 0.0015 0.0000 0.0115
Fe ×1 at 0.1020 0.0000 0.3166
Fe ×1 at 0.8600 0.0000 0.6795
Fe ×1 at 0.4934 0.5000 0.1680
Fe ×1 at 0.6939 0.5000 0.4591
Fe ×1 at 0.5063 0.5000 0.8552
O ×1 at 0.6948 0.5000 0.5928
O ×1 at 0.8130 0.5000 0.9348
O ×1 at 0.5553 0.0000 0.7593
O ×1 at 0.8435 0.0000 0.4158
O ×1 at 0.3876 0.0000 0.2364
O ×1 at 0.1970 0.5000 0.0698
F ×1 at 0.8706 0.5000 0.2476
F ×1 at 0.6952 0.0000 0.0952
F ×1 at 0.1844 0.0000 0.5969
F ×1 at 0.3031 0.0000 0.9102
F ×1 at 0.3228 0.5000 0.4081
F ×1 at 0.1043 0.5000 0.7490
Volume 211.7 Å³ per formula unit, formation energy -3945 kJ/mol

MgFe4O4F4
Space group P1 (No. 1), 13 atoms in the conventional cell
Cell: a = 5.134 Å, b = 5.149 Å, c = 5.976 Å, α = 105.12 °, β = 90.91 °, γ = 97.81 °
Mg ×1 at 0.9818 0.4777 0.0288
Fe ×1 at 0.2204 0.9736 0.9185
Fe ×1 at 0.9310 0.1448 0.4412
Fe ×1 at 0.4714 0.5160 0.2822
Fe ×1 at 0.4734 0.4700 0.7554
O ×1 at 0.1193 0.2478 0.2105
O ×1 at 0.1317 0.2279 0.7271
O ×1 at 0.6253 0.3000 0.4770
O ×1 at 0.3457 0.6889 0.0429
F ×1 at 0.6222 0.2630 0.9649
F ×1 at 0.3635 0.7375 0.6030
F ×1 at 0.8549 0.7504 0.3121
F ×1 at 0.8455 0.7023 0.8510
Volume 150.8 Å³ per formula unit, formation energy -2764 kJ/mol

MgFe12O12F12
Space group Pm (No. 6), 37 atoms in the conventional cell
Cell: a = 9.487 Å, b = 3.019 Å, c = 14.082 Å, β = 90.80 °
Mg ×1 at 0.5187 0.0000 0.5032
Fe ×1 at 0.9898 0.0000 0.0068
Fe ×1 at 0.9887 0.0000 0.3156
Fe ×1 at 0.9886 0.0000 0.6762
Fe ×1 at 0.7678 0.5000 0.1575
Fe ×1 at 0.7828 0.5000 0.4761
Fe ×1 at 0.7447 0.5000 0.8637
Fe ×1 at 0.4960 0.0000 0.3242
Fe ×1 at 0.4853 0.0000 0.9953
Fe ×1 at 0.4740 0.0000 0.6886
Fe ×1 at 0.2519 0.5000 0.1420
Fe ×1 at 0.2524 0.5000 0.4931
Fe ×1 at 0.2581 0.5000 0.8417
O ×1 at 0.9056 0.5000 0.2595
O ×1 at 0.9079 0.5000 0.9334
O ×1 at 0.8371 0.0000 0.0967
O ×1 at 0.8655 0.0000 0.4243
O ×1 at 0.6450 0.0000 0.9079
O ×1 at 0.5930 0.5000 0.4193
O ×1 at 0.3974 0.5000 0.9341
O ×1 at 0.4290 0.5000 0.5938
O ×1 at 0.3505 0.0000 0.0976
O ×1 at 0.3391 0.0000 0.4343
O ×1 at 0.3304 0.0000 0.7693
O ×1 at 0.0926 0.5000 0.0654
F ×1 at 0.9133 0.5000 0.5919
F ×1 at 0.8298 0.0000 0.7682
F ×1 at 0.6548 0.0000 0.2328
F ×1 at 0.6899 0.0000 0.5715
F ×1 at 0.5913 0.5000 0.0725
F ×1 at 0.5901 0.5000 0.7411
F ×1 at 0.3919 0.5000 0.2597
F ×1 at 0.1580 0.0000 0.2335
F ×1 at 0.1488 0.0000 0.8999
F ×1 at 0.1557 0.0000 0.5698
F ×1 at 0.0994 0.5000 0.3962
F ×1 at 0.0924 0.5000 0.7432
Volume 403.2 Å³ per formula unit, formation energy -7501 kJ/mol